BaV13O18 polymorphs (calculated, from a machine-learned potential, ±7 meV/atom)

1) P1, 354.1 Å³ per formula unit, energy above the lowest 169 meV/atom
   Ba: 9 O at 2.42–3.43 Å
   V: 5 to 6 O at 1.82–2.25 Å, 0 to 4 V at 2.35–2.88 Å
   O: 2 to 5 V at 1.82–2.25 Å, 0 to 2 Ba at 2.42–3.43 Å

2) R-3, 321.7 Å³ per formula unit, energy above the lowest 0 meV/atom
   Ba: 12 O at 2.82–2.95 Å
   V: 6 O at 1.98–2.11 Å, 0 to 3 V at 2.42–2.68 Å
   O: 4 to 5 V at 1.98–2.11 Å, 0 to 1 Ba at 2.82–2.95 Å